## Crystal structures (calculated, from a machine-learned potential, ±3 kJ/mol per atom)

### NaBa3Nd3Si6O20
Space group Ama2 (No. 40), 132 atoms in the conventional cell
Cell: a = 14.775 Å, b = 24.087 Å, c = 5.560 Å
Ba ×8 at 0.3864 0.2437 0.0707; neighbours 9 O at 2.61–3.35 Å
Ba ×4 at 0.2500 0.0835 0.0689; neighbours 8 O at 2.65–3.62 Å
Na ×4 at 0.2500 0.3875 0.1455; neighbours 6 O at 2.37–2.84 Å
Nd ×8 at 0.5323 0.3888 0.0000; neighbours 7 O at 2.30–2.59 Å
Nd ×4 at 0.5000 0.5000 0.4940; neighbours 8 O at 2.33–2.64 Å
Si ×8 at 0.9427 0.1524 0.0368; neighbours 4 O at 1.61–1.65 Å
Si ×8 at 0.3586 0.0003 0.5585; neighbours 4 O at 1.61–1.65 Å
Si ×4 at 0.2500 0.3114 0.5953; neighbours 4 O at 1.58–1.65 Å
Si ×4 at 0.2500 0.1823 0.5357; neighbours 4 O at 1.60–1.68 Å
O ×8 at 0.5300 0.0905 0.1178; neighbours 1 Si at 1.61 Å, 2 Nd at 2.33–2.37 Å
O ×8 at 0.1114 0.0267 0.3033; neighbours 1 Si at 1.62 Å, 2 Nd at 2.47–2.59 Å, 1 Ba at 2.79 Å
O ×8 at 0.3345 0.3436 0.4675; neighbours 2 Si at 1.63 Å, 1 Na at 2.43 Å, 1 Ba at 3.35 Å
O ×8 at 0.9671 0.1899 0.2691; neighbours 1 Si at 1.62 Å, 1 Nd at 2.48 Å, 2 Ba at 2.61–2.75 Å
O ×4 at 0.2500 0.3100 0.8795; neighbours 1 Si at 1.58 Å, 1 Na at 2.38 Å, 2 Ba at 2.78 Å
O ×8 at 0.1210 0.0485 0.7587; neighbours 1 Si at 1.64 Å, 2 Nd at 2.46–2.50 Å, 1 Ba at 2.71 Å
O ×4 at 0.7500 0.2498 0.9631; neighbours 2 Si at 1.65–1.68 Å, 2 Ba at 2.97 Å
O ×8 at 0.0843 0.4469 0.1439; neighbours 1 Si at 1.61 Å, 2 Nd at 2.36–2.64 Å, 1 Na at 2.84 Å
O ×4 at 0.2500 0.1778 0.8232; neighbours 1 Si at 1.60 Å, 3 Ba at 2.65–2.91 Å
O ×8 at 0.3373 0.1575 0.3948; neighbours 1 Si at 1.62 Å, 1 Nd at 2.30 Å, 2 Ba at 2.84 Å
O ×8 at 0.0033 0.3249 0.3040; neighbours 1 Si at 1.61 Å, 1 Nd at 2.34 Å, 2 Ba at 2.81–2.86 Å
O ×4 at 0.2500 0.4836 0.0561; neighbours 2 Si at 1.65 Å, 1 Na at 2.37 Å, 1 Ba at 3.62 Å
Volume 494.7 Å³ per formula unit, formation energy -10945 kJ/mol

### NaBaNdSi2O7
Space group Pbca (No. 61), 96 atoms in the conventional cell
Cell: a = 9.285 Å, b = 14.136 Å, c = 10.467 Å
Ba ×8 at 0.5834 0.3948 0.8218; neighbours 9 O at 2.70–3.10 Å
Na ×8 at 0.0607 0.6946 0.5872; neighbours 5 O at 2.24–2.49 Å
Nd ×8 at 0.3993 0.8960 0.0823; neighbours 7 O at 2.33–2.52 Å
Si ×8 at 0.7805 0.9835 0.1064; neighbours 4 O at 1.61–1.66 Å
Si ×8 at 0.2529 0.2232 0.8522; neighbours 4 O at 1.61–1.68 Å
O ×8 at 0.6058 0.5086 0.6000; neighbours 1 Si at 1.63 Å, 2 Nd at 2.35–2.48 Å, 1 Ba at 2.83 Å
O ×8 at 0.7649 0.7867 0.3012; neighbours 1 Si at 1.62 Å, 1 Na at 2.24 Å, 1 Nd at 2.33 Å, 1 Ba at 2.94 Å
O ×8 at 0.0797 0.7300 0.8921; neighbours 1 Si at 1.61 Å, 1 Na at 2.31 Å, 1 Nd at 2.46 Å, 1 Ba at 2.88 Å
O ×8 at 0.6565 0.5452 0.9893; neighbours 1 Si at 1.61 Å, 1 Na at 2.43 Å, 1 Nd at 2.52 Å, 2 Ba at 2.84–3.10 Å
O ×8 at 0.3535 0.6937 0.3998; neighbours 1 Si at 1.61 Å, 1 Nd at 2.33 Å, 1 Na at 2.49 Å, 1 Ba at 2.70 Å
O ×8 at 0.1765 0.3715 0.4219; neighbours 2 Si at 1.66–1.68 Å, 1 Na at 2.39 Å, 1 Ba at 2.84 Å
O ×8 at 0.8406 0.4892 0.7463; neighbours 1 Si at 1.61 Å, 1 Nd at 2.48 Å, 2 Ba at 2.71–2.85 Å
Volume 171.7 Å³ per formula unit, formation energy -3855 kJ/mol

### NaBaNdSi3O9
Space group P2_12_12_1 (No. 19), 60 atoms in the conventional cell
Cell: a = 5.649 Å, b = 11.436 Å, c = 12.542 Å
Ba ×4 at 0.6040 0.6179 0.5796; neighbours 11 O at 2.69–3.63 Å
Na ×4 at 0.5706 0.2875 0.6052; neighbours 7 O at 2.30–2.86 Å
Nd ×4 at 0.8822 0.0283 0.1402; neighbours 8 O at 2.32–3.33 Å
Si ×4 at 0.6032 0.0866 0.3775; neighbours 4 O at 1.59–1.67 Å
Si ×4 at 0.1033 0.8013 0.6879; neighbours 4 O at 1.59–1.66 Å
Si ×4 at 0.9025 0.6523 0.8584; neighbours 4 O at 1.59–1.68 Å
O ×4 at 0.6442 0.9405 0.8250; neighbours 1 Si at 1.60 Å, 1 Na at 2.30 Å, 1 Nd at 2.35 Å, 1 Ba at 2.74 Å
O ×4 at 0.8458 0.6860 0.3760; neighbours 1 Si at 1.59 Å, 1 Nd at 2.38 Å, 2 Ba at 2.73–3.00 Å
O ×4 at 0.0108 0.5048 0.5369; neighbours 1 Si at 1.59 Å, 1 Nd at 2.32 Å, 2 Ba at 2.69–3.63 Å
O ×4 at 0.8925 0.7781 0.9272; neighbours 2 Si at 1.67 Å, 2 Na at 2.36–2.65 Å
O ×4 at 0.5926 0.8208 0.2405; neighbours 2 Si at 1.66 Å, 1 Na at 2.83 Å, 1 Nd at 3.14 Å, 1 Ba at 3.63 Å
O ×4 at 0.8743 0.8096 0.6131; neighbours 1 Si at 1.60 Å, 1 Nd at 2.38 Å, 2 Ba at 2.70–2.87 Å
O ×4 at 0.5976 0.5960 0.2184; neighbours 2 Si at 1.66 Å, 1 Na at 2.70 Å, 1 Nd at 3.33 Å, 1 Ba at 3.44 Å
O ×4 at 0.8600 0.3727 0.3158; neighbours 1 Si at 1.60 Å, 1 Nd at 2.36 Å, 1 Na at 2.40 Å, 1 Ba at 2.97 Å
O ×4 at 0.4720 0.4426 0.4320; neighbours 1 Si at 1.59 Å, 1 Nd at 2.41 Å, 1 Ba at 2.83 Å, 1 Na at 2.86 Å
Volume 202.6 Å³ per formula unit, formation energy -4797 kJ/mol

### NaBaNdWO6
Space group Pnnn (No. 48), 40 atoms in the conventional cell, origin choice 2
Cell: a = 8.296 Å, b = 8.352 Å, c = 8.359 Å
Ba ×2 at 0.7500 0.7500 0.7500; neighbours 12 O at 2.83–3.12 Å
Ba ×2 at 0.2500 0.7500 0.2500; neighbours 12 O at 2.67–3.39 Å
Na ×2 at 0.2500 0.2500 0.7500; neighbours 4 O at 2.54 Å
Na ×2 at 0.7500 0.2500 0.2500; neighbours 4 O at 2.54 Å
Nd ×4 at 0.5000 0.5000 0.5000; neighbours 6 O at 2.30–2.34 Å
W ×4 at 0.0000 0.0000 0.0000; neighbours 6 O at 1.92 Å
O ×8 at 0.0471 0.7749 0.9769; neighbours 1 W at 1.93 Å, 1 Nd at 2.34 Å, 1 Na at 2.54 Å, 2 Ba at 2.84–3.12 Å
O ×8 at 0.9667 0.0146 0.7725; neighbours 1 W at 1.93 Å, 1 Nd at 2.30 Å, 2 Ba at 2.67–2.85 Å
O ×8 at 0.7753 0.9497 0.0222; neighbours 1 W at 1.92 Å, 1 Nd at 2.33 Å, 1 Na at 2.54 Å, 2 Ba at 2.83–3.39 Å
Volume 144.8 Å³ per formula unit, formation energy -2774 kJ/mol

### Na2Ba2O3
Space group P4_32_12 (No. 96), 28 atoms in the conventional cell
Cell: a = 6.968 Å, c = 10.871 Å
Ba ×8 at 0.9691 0.7728 0.3540; neighbours 5 O at 2.55–3.27 Å
Na ×8 at 0.9614 0.7389 0.8998; neighbours 4 O at 2.28–2.40 Å
O ×8 at 0.0164 0.2618 0.6204; neighbours 3 Na at 2.28–2.40 Å, 3 Ba at 2.55–2.67 Å
O ×4 at 0.3147 0.3147 0.0000; neighbours 2 Na at 2.32 Å, 4 Ba at 2.61–3.27 Å
Volume 131.9 Å³ per formula unit, formation energy -1442 kJ/mol

### NaBa2O
Space group Cmme (No. 67), 16 atoms in the conventional cell
Cell: a = 6.558 Å, b = 15.287 Å, c = 6.944 Å
Ba ×8 at 0.0000 0.5866 0.8080; neighbours 2 O at 2.49 Å, 5 Ba at 3.76–4.23 Å, 4 Na at 4.21–4.33 Å
Na ×4 at 0.0000 0.7500 0.3167; neighbours 8 Ba at 4.21–4.33 Å
O ×4 at 0.7500 0.0000 0.0000; neighbours 4 Ba at 2.49 Å
Volume 174.0 Å³ per formula unit, formation energy -554 kJ/mol

### Na2BaO2
Space group P2_1/c (No. 14), 20 atoms in the conventional cell
Cell: a = 7.107 Å, b = 6.986 Å, c = 6.621 Å, β = 105.31 °
Ba ×4 at 0.7660 0.6124 0.9138; neighbours 6 O at 2.60–3.08 Å
Na ×4 at 0.1304 0.5854 0.6447; neighbours 4 O at 2.23–2.36 Å
Na ×4 at 0.5985 0.1843 0.0145; neighbours 4 O at 2.33–2.55 Å
O ×4 at 0.9253 0.3615 0.7125; neighbours 4 Na at 2.23–2.37 Å, 3 Ba at 2.63–3.08 Å
O ×4 at 0.5733 0.9158 0.7489; neighbours 4 Na at 2.33–2.55 Å, 3 Ba at 2.60–2.91 Å
Volume 79.3 Å³ per formula unit, formation energy -925 kJ/mol

### Na2BaO2
Space group P2_1 (No. 4), 10 atoms in the conventional cell
Cell: a = 3.742 Å, b = 6.171 Å, c = 7.403 Å, β = 104.54 °
Ba ×2 at 0.1976 0.9722 0.8936; neighbours 6 O at 2.62–3.60 Å
Na ×2 at 0.0340 0.3190 0.5758; neighbours 5 O at 2.40–2.71 Å
Na ×2 at 0.4161 0.1300 0.3347; neighbours 4 O at 2.25–2.37 Å
O ×2 at 0.1705 0.5521 0.8434; neighbours 3 Na at 2.31–2.40 Å, 4 Ba at 2.62–3.60 Å
O ×2 at 0.4320 0.5119 0.3680; neighbours 6 Na at 2.25–2.71 Å, 2 Ba at 2.66 Å
Volume 82.7 Å³ per formula unit, formation energy -926 kJ/mol